Relaxed crystal structure (calculated, machine-learned potential, ±0.03 eV per atom)

### Li7MgNi7O16
Space group P-1 (No. 2), 31 atoms in the conventional cell
Cell: a = 4.990 Å, b = 5.722 Å, c = 9.832 Å, α = 73.75 °, β = 79.29 °, γ = 89.84 °
Li ×2 at 0.7606 0.1296 0.7419; neighbours 6 O at 2.00–2.21 Å
Li ×2 at 0.7678 0.6177 0.7492; neighbours 6 O at 2.00–2.21 Å
Li ×2 at 0.4921 0.7420 0.0025; neighbours 6 O at 1.98–2.26 Å
Li ×1 at 0.0000 0.0000 0.5000; neighbours 6 O at 2.00–2.21 Å
Mg ×1 at 0.0000 0.0000 0.0000; neighbours 6 O at 2.02–2.05 Å
Ni ×2 at 0.2591 0.3680 0.7500; neighbours 6 O at 1.85–2.06 Å
Ni ×2 at 0.2680 0.8640 0.7517; neighbours 6 O at 1.87–1.90 Å
Ni ×1 at 0.0000 0.5000 0.0000; neighbours 6 O at 1.91–2.06 Å
Ni ×2 at 0.4916 0.2497 0.4999; neighbours 6 O at 1.86–2.10 Å
O ×2 at 0.9210 0.7983 0.8714; neighbours 2 Ni at 1.88–1.91 Å, 1 Mg at 2.02 Å, 3 Li at 2.03–2.26 Å
O ×2 at 0.3723 0.0595 0.8629; neighbours 2 Ni at 1.90–1.95 Å, 1 Mg at 2.05 Å, 3 Li at 2.05–2.16 Å
O ×2 at 0.0856 0.6752 0.1265; neighbours 2 Ni at 1.88–1.91 Å, 3 Li at 2.00–2.17 Å, 1 Mg at 2.02 Å
O ×2 at 0.3810 0.5767 0.8686; neighbours 3 Ni at 1.88–2.06 Å, 3 Li at 1.98–2.08 Å
O ×2 at 0.4084 0.5867 0.3764; neighbours 3 Ni at 1.85–2.06 Å, 2 Li at 2.00–2.21 Å
O ×2 at 0.8298 0.3192 0.3638; neighbours 3 Ni at 1.87–1.93 Å, 2 Li at 2.09–2.21 Å
O ×2 at 0.1553 0.1471 0.6329; neighbours 3 Ni at 1.87–2.06 Å, 2 Li at 2.00–2.05 Å
O ×2 at 0.3927 0.0827 0.3765; neighbours 3 Ni at 1.87–2.10 Å, 3 Li at 2.07–2.13 Å
Volume 264.5 Å³ per formula unit, formation energy -49.85 eV per formula unit